## Lowest-energy products of mixtures of solids, 0 K (calculated, machine-learned potential)

ErI3 + ScI3: no products of lower energy found
PaCl5 + 5 K -> Pa + 5 KCl   -10.33 ± 0.2 eV
As2O3 + 3 UO3 -> 2 AsO2 + U3O8   -0.33 ± 0.3 eV
BeI2 + AsI3: no products of lower energy found